Crystal structures of HfZn2 (calculated, from a machine-learned potential, ±1.9 kJ/mol)

A) Fd-3m, 48.9 Å³ per formula unit, relative energy 0.0 kJ/mol; a = 7.312 Å; origin choice 2
   Hf (0.625, 0.125, 0.625): 12 Zn at 3.03 Å, 4 Hf at 3.17 Å
   Zn (0.250, 0.250, 0.500): 6 Zn at 2.59 Å, 6 Hf at 3.03 Å
B) P6_3/mmc, 48.9 Å³ per formula unit, relative energy 0.6 kJ/mol; a = 5.180 Å, c = 16.831 Å
   Hf (0.000, 0.000, 0.407): 12 Zn at 3.02–3.05 Å, 4 Hf at 3.11–3.18 Å
   Hf (0.333, 0.667, 0.657): 12 Zn at 3.03 Å, 4 Hf at 3.14–3.18 Å
   Zn (0.333, 0.667, 0.373): 6 Zn at 2.58–2.61 Å, 6 Hf at 3.03–3.05 Å
   Zn (0.500, 0.500, 0.500): 6 Zn at 2.59–2.61 Å, 6 Hf at 3.02 Å
   Zn (0.161, 0.839, 0.250): 6 Zn at 2.50–2.68 Å, 6 Hf at 3.02 Å

Relaxed crystal structures (±0.05 eV per atom)

Na14Zn2Hf6Si9S3O48
Space group P1 (No. 1), 246 atoms in the conventional cell
Cell: a = 9.060 Å, b = 15.664 Å, c = 22.123 Å, α = 89.79 °, β = 89.79 °, γ = 89.86 °
Na: neighbours 6 to 8 O at 2.28–3.05 Å
Hf: neighbours 6 O at 1.93–2.41 Å
Zn: neighbours 4 to 6 O at 1.92–2.33 Å
Si: neighbours 4 O at 1.58–1.66 Å
S: neighbours 4 O at 1.45–1.50 Å
O: neighbours 0 to 1 Si at 1.58–1.66 Å, 0 to 1 Hf at 1.93–2.41 Å, 0 to 4 Na at 2.28–3.05 Å, 0 to 1 S at 1.45–1.50 Å, 0 to 1 Zn at 1.92–2.33 Å
Volume 1046.6 Å³ per formula unit, formation energy -228.25 eV per formula unit

---

Li80Ba39N9
Space group P1 (No. 1), 128 atoms in the conventional cell
Cell: a = 15.718 Å, b = 15.856 Å, c = 19.223 Å, α = 113.34 °, β = 112.87 °, γ = 90.53 °
Ba: neighbours 0 to 3 N at 2.47–3.69 Å, 8 to 10 Li at 3.08–4.28 Å, 1 to 6 Ba at 3.49–5.18 Å
Li: neighbours 1 to 12 Li at 2.55–3.20 Å, 0 to 7 Ba at 3.08–4.28 Å, 0 to 1 N at 1.88–2.05 Å
N: neighbours 0 to 3 Li at 1.88–2.05 Å, 3 to 6 Ba at 2.47–3.69 Å
Volume 3977.1 Å³ per formula unit, formation energy -11.47 eV per formula unit

---

Cs2EuAuCl6
Space group Fm-3m (No. 225), 40 atoms in the conventional cell
Cell: a = 10.707 Å
Cs ×8 at 0.7500 0.2500 0.7500
Eu ×4 at 0.5000 0.0000 0.0000
Au ×4 at 0.0000 0.0000 0.0000
Cl ×24 at 0.7475 0.0000 0.0000
Volume 306.8 Å³ per formula unit, formation energy -18.88 eV per formula unit
Same arrangement of atoms: Ba2TmNbO6, K2TmAuCl6, Cs2CuTbCl6, Rb2LiLaCl6

---

Na7W12O36
Space group C2/m (No. 12), 110 atoms in the conventional cell
Cell: a = 9.381 Å, b = 16.249 Å, c = 9.381 Å, β = 109.47 °
Na ×8 at 0.2506 0.1672 0.7507
Na ×4 at 0.2491 0.5000 0.7500
Na ×2 at 0.0000 0.0000 0.5000
W ×8 at 0.3743 0.3326 0.6263
W ×4 at 0.1266 0.0000 0.8778
W ×8 at 0.1249 0.3329 0.8757
W ×4 at 0.3777 0.0000 0.6267
O ×4 at 0.2478 0.0000 0.7477
O ×8 at 0.4997 0.2502 0.7497
O ×8 at 0.0001 0.0825 0.7478
O ×8 at 0.2500 0.0832 0.0000
O ×2 at 0.5000 0.5000 0.0000
O ×8 at 0.2501 0.3333 0.7499
O ×8 at 1.0000 0.4167 0.7500
O ×4 at 0.2500 0.2500 0.0000
O ×8 at 0.2478 0.0825 0.5001
O ×4 at 0.5000 0.3350 0.5000
O ×4 at 0.0000 0.3332 0.0000
O ×4 at 0.2500 0.2500 0.5000
O ×2 at 0.0000 0.5000 0.5000
Volume 674.1 Å³ per formula unit, formation energy -123.58 eV per formula unit

---

MgMn6O8F4
Space group P1 (No. 1), 19 atoms in the conventional cell
Cell: a = 5.645 Å, b = 5.867 Å, c = 7.535 Å, α = 107.00 °, β = 97.76 °, γ = 114.05 °
Mg ×1 at 0.3466 0.5005 0.3401
Mn ×1 at 0.6889 0.4044 0.1227
Mn ×1 at 0.3177 0.9895 0.3290
Mn ×1 at 0.6515 0.0257 0.6687
Mn ×1 at 0.3154 0.5712 0.8721
Mn ×1 at 0.9722 0.5323 0.5227
Mn ×1 at 0.0191 0.0010 0.9841
O ×1 at 0.0523 0.6240 0.2996
O ×1 at 0.3564 0.6682 0.6237
O ×1 at 0.2517 0.8722 0.0567
O ×1 at 0.7491 0.1268 0.9314
O ×1 at 0.4067 0.1227 0.6026
O ×1 at 0.9347 0.3404 0.6839
O ×1 at 0.6070 0.3451 0.3514
O ×1 at 0.3240 0.3440 0.0449
F ×1 at 0.9001 0.8457 0.6845
F ×1 at 0.6126 0.8591 0.3861
F ×1 at 0.0524 0.1539 0.2931
F ×1 at 0.7274 0.6644 0.9796
Volume 208.5 Å³ per formula unit, formation energy -43.36 eV per formula unit

---

Er3Pt4
Space group R-3 (No. 148), 42 atoms in the conventional cell
Cell: a = 12.982 Å, c = 5.612 Å
Er ×18 at 0.1218 0.6234 0.9021
Pt ×3 at 0.6667 0.3333 0.3333
Pt ×3 at 0.6667 0.3333 0.8333
Pt ×18 at 0.1151 0.3955 0.9463
Volume 136.5 Å³ per formula unit, formation energy -8.41 eV per formula unit
Same arrangement of atoms: Th3Au4, Dy3Pt4, Th3Pd4, Nd3Pt4

Crystal structures of Mg6HfZr (±7 meV/atom)

1) Amm2, 178.3 Å³ per formula unit, relative energy 15 meV/atom
   Hf: 2 Zr at 2.92 Å, 10 Mg at 3.10–3.35 Å
   Mg: 8 Mg at 3.04–3.28 Å, 2 Zr at 3.09–3.36 Å, 2 Hf at 3.18 Å
   Mg: 10 Mg at 3.09–3.28 Å, 2 Zr at 3.15 Å
   Mg: 8 Mg at 3.05–3.27 Å, 2 Hf at 3.10–3.35 Å, 2 Zr at 3.19 Å
   Mg: 10 Mg at 3.09–3.27 Å, 2 Hf at 3.15 Å
   Zr: 2 Hf at 2.92 Å, 10 Mg at 3.09–3.36 Å

2) Pm, 175.2 Å³ per formula unit, relative energy 0 meV/atom
   Hf: 2 Zr at 3.02 Å, 12 Mg at 3.12–3.84 Å
   Mg: 10 Mg at 2.98–3.52 Å, 2 Hf at 3.13 Å, 2 Zr at 3.81–3.84 Å
   Mg: 10 Mg at 2.99–3.52 Å, 2 Zr at 3.13 Å, 2 Hf at 3.81–3.84 Å
   Mg: 8 Mg at 2.98–3.52 Å, 2 Zr at 3.13 Å, 2 Hf at 3.27 Å
   Mg: 8 Mg at 2.99–3.52 Å, 2 Hf at 3.12 Å, 2 Zr at 3.27 Å
   Mg: 8 Mg at 2.99–3.50 Å, 2 Zr at 3.13 Å, 2 Hf at 3.27 Å
   Mg: 8 Mg at 3.00–3.50 Å, 2 Hf at 3.13 Å, 2 Zr at 3.27 Å
   Zr: 2 Hf at 3.02 Å, 12 Mg at 3.13–3.84 Å

Relaxed crystal structures (±1.2 kcal/mol per atom)

HfZrCo2
Space group Fm-3m (No. 225), 16 atoms in the conventional cell
Cell: a = 6.341 Å
Hf ×4 at 0.0000 0.5000 0.5000; neighbours 8 Co at 2.75 Å, 6 Zr at 3.17 Å
Zr ×4 at 0.0000 0.0000 0.5000; neighbours 8 Co at 2.75 Å, 6 Hf at 3.17 Å
Co ×8 at 0.7500 0.7500 0.2500; neighbours 4 Zr at 2.75 Å, 4 Hf at 2.75 Å, 6 Co at 3.17 Å
Volume 63.8 Å³ per formula unit, formation energy -35 kcal/mol

---

Nd6Cr4Al43
Space group P6_3/mcm (No. 193), 106 atoms in the conventional cell
Cell: a = 10.921 Å, c = 17.775 Å
Nd ×12 at 0.4704 0.0000 0.4050; neighbours 15 Al at 3.08–3.45 Å, 1 Nd at 3.44 Å, 1 Cr at 3.55 Å
Al ×24 at 0.2321 0.3907 0.3339; neighbours 1 Cr at 2.66 Å, 8 Al at 2.70–3.00 Å, 2 Nd at 3.09–3.31 Å
Al ×12 at 0.8437 0.0000 0.8849; neighbours 2 Cr at 2.66 Å, 9 Al at 2.70–2.96 Å, 1 Nd at 3.45 Å
Al ×12 at 0.7504 0.0000 0.4699; neighbours 9 Al at 2.74–2.93 Å, 1 Cr at 2.78 Å, 2 Nd at 3.27 Å
Al ×12 at 0.4531 0.5975 0.2500; neighbours 1 Cr at 2.67 Å, 7 Al at 2.73–2.81 Å, 2 Nd at 3.08 Å
Al ×12 at 0.2470 0.4940 0.5000; neighbours 6 Al at 2.74–2.83 Å, 4 Nd at 3.08–3.37 Å
Al ×8 at 0.3333 0.6667 0.3714; neighbours 9 Al at 2.72–2.81 Å, 3 Nd at 3.22 Å
Al ×6 at 0.8553 0.0000 0.2500; neighbours 2 Cr at 2.51 Å, 10 Al at 2.74–2.91 Å
Cr ×6 at 0.2647 0.0000 0.2500; neighbours 10 Al at 2.51–2.67 Å, 2 Nd at 3.55 Å
Cr ×2 at 0.0000 0.0000 0.5000; neighbours 12 Al at 2.66–2.78 Å
Volume 918.0 Å³ per formula unit, formation energy -360 kcal/mol

---

CsMnInTe3
Space group C2/c (No. 15), 96 atoms in the conventional cell
Cell: a = 12.369 Å, b = 12.369 Å, c = 24.228 Å, β = 97.34 °
Cs ×8 at 0.4181 0.1876 0.4218; neighbours 8 Te at 3.79–4.42 Å, 2 Cs at 4.37 Å, 2 Mn at 4.68 Å, 1 In at 4.82 Å
Cs ×8 at 0.8322 0.9374 0.0781; neighbours 8 Te at 3.79–4.42 Å, 2 Cs at 4.37 Å, 2 Mn at 4.68 Å, 1 In at 4.82 Å
Mn ×4 at 0.5000 0.5637 0.2500; neighbours 4 Te at 2.73–2.75 Å, 2 Cs at 4.68 Å
Mn ×8 at 0.7488 0.8124 0.2500; neighbours 4 Te at 2.73–2.75 Å, 2 Cs at 4.68 Å
Mn ×4 at 0.5000 0.0612 0.2500; neighbours 4 Te at 2.73–2.75 Å, 2 Cs at 4.68 Å
In ×8 at 0.2181 0.0624 0.1223; neighbours 4 Te at 2.77–2.78 Å, 1 Cs at 4.82 Å
In ×8 at 0.5319 0.8125 0.3774; neighbours 4 Te at 2.77–2.78 Å, 1 Cs at 4.82 Å
Te ×8 at 0.6747 0.9373 0.4493; neighbours 2 In at 2.78 Å, 4 Cs at 3.79–4.42 Å
Te ×8 at 0.5750 0.6875 0.0508; neighbours 2 In at 2.78 Å, 4 Cs at 3.79–4.42 Å
Te ×8 at 0.6187 0.9483 0.1817; neighbours 2 Mn at 2.73 Å, 1 In at 2.77 Å, 2 Cs at 3.87 Å
Te ×8 at 0.9026 0.9269 0.3184; neighbours 2 Mn at 2.75 Å, 1 In at 2.77 Å, 2 Cs at 3.87 Å
Te ×8 at 0.6529 0.6766 0.3183; neighbours 2 Mn at 2.73 Å, 1 In at 2.77 Å, 2 Cs at 3.87 Å
Te ×8 at 0.3684 0.1980 0.1816; neighbours 2 Mn at 2.75 Å, 1 In at 2.77 Å, 2 Cs at 3.87 Å
Volume 229.8 Å³ per formula unit, formation energy -110 kcal/mol

---

Rh2S3
Space group R-3c (No. 167), 30 atoms in the conventional cell
Cell: a = 5.956 Å, c = 15.580 Å
Rh ×12 at 0.6667 0.3333 0.1834; neighbours 6 S at 2.34–2.37 Å
S ×18 at 0.2996 0.2996 0.2500; neighbours 4 Rh at 2.34–2.37 Å
Volume 79.8 Å³ per formula unit, formation energy -66 kcal/mol

---

OsN2
Space group Pnnm (No. 58), 6 atoms in the conventional cell
Cell: a = 4.115 Å, b = 4.900 Å, c = 2.681 Å
Os ×2 at 0.5000 0.5000 0.0000; neighbours 6 N at 2.05–2.09 Å, 2 Os at 2.68 Å
N ×4 at 0.3721 0.9036 0.0000; neighbours 1 N at 1.41 Å, 3 Os at 2.05–2.09 Å
Volume 27.0 Å³ per formula unit, formation energy 45 kcal/mol

---

NaCaGe3P3S3O24
Space group P1 (No. 1), 105 atoms in the conventional cell
Cell: a = 8.159 Å, b = 8.169 Å, c = 21.232 Å, α = 90.26 °, β = 90.19 °, γ = 119.64 °
Na: neighbours 6 to 7 O at 2.22–2.94 Å
Ca: neighbours 6 to 8 O at 2.15–3.08 Å
Ge: neighbours 6 O at 1.78–1.98 Å
P: neighbours 4 O at 1.48–1.57 Å
S: neighbours 4 O at 1.43–1.51 Å
O: neighbours 0 to 1 S at 1.43–1.51 Å, 0 to 1 Ge at 1.78–1.98 Å, 0 to 1 Ca at 2.15–3.08 Å, 0 to 1 P at 1.48–1.57 Å, 0 to 1 Na at 2.22–2.94 Å
Volume 410.0 Å³ per formula unit, formation energy -1682 kcal/mol

Relaxed crystal structure (±0.7 kcal/mol per atom)

Sr2HfZrO6
Space group Fm-3m (No. 225), 40 atoms in the conventional cell
Cell: a = 8.237 Å
Sr ×8 at 0.7500 0.7500 0.7500
Hf ×4 at 0.5000 0.0000 0.0000
Zr ×4 at 0.0000 0.0000 0.0000
O ×24 at 0.7495 0.0000 0.0000
Volume 139.7 Å³ per formula unit, formation energy -843 kcal/mol

Crystal structures of Na3HfZrSi2PO12 (±13 kJ/mol)

A) P1, 262.5 Å³ per formula unit, energy above the lowest 0.0 kJ/mol; a = 9.011 Å, b = 9.052 Å, c = 12.872 Å, α = 90.0 °, β = 89.4 °, γ = 90.0 °
   Na: 6 to 8 O at 2.34–3.04 Å
   Hf: 6 O at 1.95–2.21 Å
   Zr: 6 O at 1.96–2.23 Å
   Si: 4 O at 1.61–1.64 Å
   P: 4 O at 1.53 Å
   O: 0 to 1 Si at 1.61–1.64 Å, 0 to 1 Hf at 1.95–2.21 Å, 1 to 3 Na at 2.34–3.04 Å, 0 to 1 Zr at 1.96–2.23 Å, 0 to 1 P at 1.53 Å

B) P1, 262.0 Å³ per formula unit, energy above the lowest 8.8 kJ/mol; a = 9.034 Å, b = 9.035 Å, c = 22.195 Å, α = 89.3 °, β = 89.3 °, γ = 60.2 °
   Na: 6 to 8 O at 2.36–3.05 Å
   Hf: 6 O at 1.96–2.19 Å
   Zr: 6 O at 1.96–2.21 Å
   Si: 4 O at 1.61–1.63 Å
   P: 4 O at 1.53–1.54 Å
   O: 0 to 1 P at 1.53–1.54 Å, 0 to 1 Zr at 1.96–2.21 Å, 0 to 3 Na at 2.36–3.05 Å, 0 to 1 Si at 1.61–1.63 Å, 0 to 1 Hf at 1.96–2.19 Å